Crystal structure (calculated, ±0.7 kcal/mol per atom)

CuLa3SiSe7
Space group P6_3 (No. 173), 24 atoms in the conventional cell
Cell: a = 10.684 Å, c = 6.042 Å
La ×6 at 0.8733 0.6435 0.2348; neighbours 8 Se at 2.98–3.24 Å
Cu ×2 at 0.0000 0.0000 0.2118; neighbours 3 Se at 2.38 Å
Si ×2 at 0.3333 0.6667 0.3212; neighbours 4 Se at 2.24–2.28 Å
Se ×6 at 0.7460 0.8356 0.2232; neighbours 1 Cu at 2.38 Å, 4 La at 2.98–3.24 Å
Se ×6 at 0.5853 0.4769 0.9649; neighbours 1 Si at 2.28 Å, 3 La at 3.03–3.19 Å
Se ×2 at 0.6667 0.3333 0.4507; neighbours 1 Si at 2.24 Å, 3 La at 3.20 Å
Volume 298.6 Å³ per formula unit, formation energy -469 kcal/mol
Same arrangement of atoms: CuSm3SnSe7, CuDy3SiS7, CuEr3SiS7, CuCe3GeSe7


Crystal structures (±0.05 eV per atom)

Tl3AsSe4
Space group Pnma (No. 62), 32 atoms in the conventional cell
Cell: a = 9.090 Å, b = 10.989 Å, c = 9.333 Å
Tl ×4 at 0.8948 0.2500 0.3846
Tl ×8 at 0.5661 0.4504 0.6920
As ×4 at 0.7853 0.2500 0.9729
Se ×4 at 0.8123 0.2500 0.7240
Se ×4 at 0.5201 0.2500 0.4276
Se ×8 at 0.6530 0.4224 0.0355
Volume 233.1 Å³ per formula unit, formation energy -2.16 eV per formula unit

Bi8Te7
Space group P-3m1 (No. 164), 45 atoms in the conventional cell
Cell: a = 4.427 Å, c = 89.546 Å
Bi ×2 at 0.3333 0.6667 0.3531
Bi ×2 at 0.0000 0.0000 0.0682
Bi ×2 at 0.3333 0.6667 0.8226
Bi ×2 at 0.3333 0.6667 0.0221
Bi ×2 at 0.0000 0.0000 0.3996
Bi ×2 at 0.0000 0.0000 0.3345
Bi ×2 at 0.3333 0.6667 0.7564
Bi ×2 at 0.0000 0.0000 0.1330
Bi ×2 at 0.3333 0.6667 0.0869
Bi ×2 at 0.3333 0.6667 0.2880
Bi ×2 at 0.3333 0.6667 0.4907
Bi ×2 at 0.3333 0.6667 0.5559
Te ×2 at 0.3333 0.6667 0.4219
Te ×2 at 0.3333 0.6667 0.1550
Te ×2 at 0.0000 0.0000 0.1964
Te ×2 at 0.3333 0.6667 0.2246
Te ×2 at 0.3333 0.6667 0.6927
Te ×2 at 0.3333 0.6667 0.9587
Te ×2 at 0.3333 0.6667 0.8862
Te ×2 at 0.0000 0.0000 0.4633
Te ×2 at 0.0000 0.0000 0.2660
Te ×1 at 0.0000 0.0000 0.0000
Te ×2 at 0.3333 0.6667 0.6196
Volume 506.6 Å³ per formula unit, formation energy -2.24 eV per formula unit

CoH13C2P2NO9
Space group P2_1/c (No. 14), 112 atoms in the conventional cell
Cell: a = 8.672 Å, b = 7.245 Å, c = 15.559 Å, β = 90.41 °
Co ×4 at 0.5178 0.7420 0.3731
P ×4 at 0.3048 0.8876 0.5335
P ×4 at 0.2905 0.4257 0.2861
H ×4 at 0.3658 0.2177 0.4405
H ×4 at 0.3188 0.0753 0.3603
H ×4 at 0.1840 0.8559 0.6544
H ×4 at 0.6572 0.4782 0.4717
H ×4 at 0.7838 0.5901 0.4228
H ×4 at 0.4089 0.9258 0.2434
H ×4 at 0.2804 0.7852 0.2750
H ×4 at 0.1329 0.2354 0.1700
H ×4 at 0.9686 0.1529 0.1696
H ×4 at 0.1220 0.1309 0.5108
H ×4 at 0.1057 0.9587 0.4296
H ×4 at 0.0786 0.2461 0.3404
H ×4 at 0.1449 0.4020 0.4199
C ×4 at 0.1861 0.0409 0.4679
C ×4 at 0.1807 0.3087 0.3691
N ×4 at 0.2751 0.1592 0.4082
O ×4 at 0.1815 0.8016 0.5954
O ×4 at 0.4217 0.9969 0.5829
O ×4 at 0.3662 0.7327 0.4785
O ×4 at 0.1869 0.5828 0.2554
O ×4 at 0.4418 0.4903 0.3265
O ×4 at 0.3153 0.2753 0.2195
O ×4 at 0.6828 0.6010 0.4494
O ×4 at 0.3528 0.8816 0.2941
O ×4 at 0.0483 0.1998 0.1317
Volume 244.4 Å³ per formula unit, formation energy -31.90 eV per formula unit

NaLi2Mo2P3O14
Space group C2/c (No. 15), 176 atoms in the conventional cell
Cell: a = 15.609 Å, b = 8.101 Å, c = 17.688 Å, β = 107.98 °
Na ×4 at 0.7500 0.7500 0.5000
Na ×4 at 0.0000 0.8985 0.7500
Li ×8 at 0.6063 0.3240 0.6465
Li ×8 at 0.8792 0.3978 0.2437
Mo ×8 at 0.0722 0.7715 0.0596
Mo ×8 at 0.8310 0.2628 0.6600
P ×8 at 0.7461 0.8973 0.6929
P ×8 at 0.0390 0.5522 0.8886
P ×8 at 0.8606 0.8847 0.9878
O ×8 at 0.7981 0.2952 0.8832
O ×8 at 0.9739 0.5852 0.3953
O ×8 at 0.8933 0.4794 0.6514
O ×8 at 0.1614 0.1699 0.2649
O ×8 at 0.4351 0.4245 0.3781
O ×8 at 0.9193 0.8557 0.2049
O ×8 at 0.0160 0.6823 0.6669
O ×8 at 0.4480 0.6947 0.4814
O ×8 at 0.8157 0.3889 0.7530
O ×8 at 0.0926 0.6169 0.9703
O ×8 at 0.8289 0.1976 0.5507
O ×8 at 0.7944 0.8665 0.9042
O ×8 at 0.8748 0.9303 0.5066
O ×8 at 0.7449 0.0803 0.6705
Volume 265.9 Å³ per formula unit, formation energy -52.89 eV per formula unit

LiCoSiO4
Space group Pc (No. 7), 14 atoms in the conventional cell
Cell: a = 4.909 Å, b = 5.487 Å, c = 7.712 Å, β = 129.03 °
Li ×2 at 0.2789 0.6625 0.2542
Co ×2 at 0.5241 0.8297 0.9996
Si ×2 at 0.0210 0.1583 0.0030
O ×2 at 0.1738 0.8864 0.0232
O ×2 at 0.6738 0.1344 0.9853
O ×2 at 0.3142 0.3181 0.2263
O ×2 at 0.9072 0.7102 0.2757
Volume 80.7 Å³ per formula unit, formation energy -15.48 eV per formula unit

Pb5V3F19
Space group P1 (No. 1), 54 atoms in the conventional cell
Cell: a = 7.461 Å, b = 10.792 Å, c = 10.798 Å, α = 83.60 °, β = 69.97 °, γ = 71.10 °
V ×1 at 0.6055 0.5034 0.1760
V ×1 at 0.2797 0.5024 0.8227
V ×1 at 0.7763 0.8182 0.5002
V ×1 at 0.1187 0.1621 0.5006
V ×1 at 0.7467 0.0043 0.0000
V ×1 at 0.2460 0.0054 0.9998
Pb ×1 at 0.1397 0.8366 0.7024
Pb ×1 at 0.6869 0.1570 0.3002
Pb ×1 at 0.8307 0.3001 0.8479
Pb ×1 at 0.6475 0.7026 0.8343
Pb ×1 at 0.9872 0.7016 0.1644
Pb ×1 at 0.1803 0.3010 0.1521
Pb ×1 at 0.3347 0.8413 0.2983
Pb ×1 at 0.4919 0.1600 0.7007
Pb ×1 at 0.2827 0.5026 0.4960
Pb ×1 at 0.7951 0.4645 0.5019
F ×1 at 0.5999 0.5228 0.3521
F ×1 at 0.4491 0.5215 0.6466
F ×1 at 0.9354 0.6384 0.5029
F ×1 at 0.1318 0.3359 0.5019
F ×1 at 0.8467 0.2357 0.6325
F ×1 at 0.6989 0.7657 0.3677
F ×1 at 0.4680 0.3761 0.2511
F ×1 at 0.3344 0.6342 0.2370
F ×1 at 0.0707 0.6338 0.7616
F ×1 at 0.2158 0.3754 0.7495
F ×1 at 0.9840 0.2348 0.3715
F ×1 at 0.5604 0.7652 0.6369
F ×1 at 0.1247 0.4919 0.0012
F ×1 at 0.6218 0.4913 0.9992
F ×1 at 0.1064 0.9908 0.4988
F ×1 at 0.6441 0.0009 0.5009
F ×1 at 0.0232 0.4948 0.2740
F ×1 at 0.7909 0.4949 0.7289
F ×1 at 0.2788 0.7339 0.4996
F ×1 at 0.5388 0.2896 0.4993
F ×1 at 0.0262 0.0108 0.9351
F ×1 at 0.4674 0.0003 0.0638
F ×1 at 0.7348 0.0785 0.8348
F ×1 at 0.7691 0.9404 0.1673
F ×1 at 0.6568 0.1788 0.0677
F ×1 at 0.2698 0.8336 0.0664
F ×1 at 0.8492 0.8324 0.9319
F ×1 at 0.2326 0.1799 0.9342
F ×1 at 0.0747 0.0801 0.1657
F ×1 at 0.4314 0.9420 0.8318
F ×1 at 0.8534 0.8425 0.6489
F ×1 at 0.3716 0.1165 0.3531
F ×1 at 0.5010 0.3533 0.8529
F ×1 at 0.3407 0.6500 0.8643
F ×1 at 0.7089 0.6495 0.1332
F ×1 at 0.8570 0.3548 0.1453
F ×1 at 0.0035 0.8445 0.3483
F ×1 at 0.2209 0.1212 0.6446
Volume 386.4 Å³ per formula unit, formation energy -73.43 eV per formula unit